Crystal structure (calculated, ±1.2 kcal/mol per atom)

### InH6P2NO8
Space group P2_1/c (No. 14), 72 atoms in the conventional cell
Cell: a = 9.852 Å, b = 8.371 Å, c = 9.416 Å, β = 118.47 °
In ×4 at 0.7468 0.1113 0.4873; neighbours 6 O at 2.10–2.22 Å
P ×4 at 0.9987 0.1918 0.3608; neighbours 4 O at 1.51–1.62 Å
P ×4 at 0.6045 0.4420 0.2519; neighbours 4 O at 1.52–1.57 Å
H ×4 at 0.0122 0.8000 0.8833; neighbours 1 O at 1.00 Å
H ×4 at 0.7237 0.7670 0.1021; neighbours 1 N at 1.03 Å
H ×4 at 0.6734 0.9580 0.0436; neighbours 1 N at 1.02 Å
H ×4 at 0.6341 0.8789 0.1822; neighbours 1 N at 1.03 Å
H ×4 at 0.7994 0.6102 0.3855; neighbours 1 O at 1.00 Å
H ×4 at 0.5394 0.8122 0.9931; neighbours 1 N at 1.03 Å
N ×4 at 0.6434 0.8551 0.0802; neighbours 4 H at 1.02 Å
O ×4 at 0.9697 0.8345 0.0304; neighbours 1 P at 1.51 Å
O ×4 at 0.9451 0.2580 0.1799; neighbours 1 H at 1.00 Å, 1 P at 1.62 Å, 1 In at 2.22 Å
O ×4 at 0.8553 0.6008 0.1068; neighbours 1 P at 1.52 Å, 1 In at 2.10 Å
O ×4 at 0.8682 0.0890 0.3522; neighbours 1 P at 1.52 Å, 1 In at 2.13 Å
O ×4 at 0.6257 0.3584 0.1211; neighbours 1 P at 1.52 Å, 1 In at 2.12 Å
O ×4 at 0.6903 0.6072 0.2976; neighbours 1 H at 1.00 Å, 1 P at 1.57 Å
O ×4 at 0.6642 0.3447 0.4066; neighbours 1 P at 1.52 Å, 1 In at 2.11 Å
O ×4 at 0.5648 0.9819 0.3054; neighbours 1 P at 1.52 Å, 1 In at 2.10 Å
Volume 170.7 Å³ per formula unit, formation energy -693 kcal/mol